# Crystal structure (calculated, machine-learned potential, ±3 kJ/mol per atom)

Zn2TiO4
Space group P4_322 (No. 95), 28 atoms in the conventional cell
Cell: a = 5.991 Å, c = 8.370 Å
Ti ×4 at 0.7379 0.0000 0.2500; neighbours 6 O at 1.90–2.04 Å
Zn ×4 at 0.5000 0.7445 0.0000; neighbours 6 O at 2.06–2.15 Å
Zn ×4 at 0.7534 0.7534 0.6250; neighbours 4 O at 1.97 Å
O ×8 at 0.0162 0.2344 0.7326; neighbours 2 Ti at 1.96–2.04 Å, 2 Zn at 1.98–2.15 Å
O ×8 at 0.2346 0.4743 0.4993; neighbours 1 Ti at 1.90 Å, 3 Zn at 1.97–2.11 Å
Volume 75.1 Å³ per formula unit, formation energy −1657 kJ/mol
Same arrangement of atoms: Li2MnF4

# Crystal structures (±0.05 eV per atom)

### Zr2Rh
Space group I4/mcm (No. 140), 12 atoms in the conventional cell
Cell: a = 6.469 Å, c = 5.585 Å
Zr ×8 at 0.1649 0.3351 0.5000; neighbours 4 Rh at 2.79 Å, 11 Zr at 3.02–3.51 Å
Rh ×4 at 0.5000 0.5000 0.7500; neighbours 8 Zr at 2.79 Å, 2 Rh at 2.79 Å
Volume 58.4 Å³ per formula unit, formation energy -1.67 eV per formula unit

---

### Na3YGe3P6O24
Space group P1 (No. 1), 111 atoms in the conventional cell
Cell: a = 8.317 Å, b = 8.411 Å, c = 21.577 Å, α = 89.96 °, β = 89.76 °, γ = 60.38 °
Na: neighbours 6 to 8 O at 2.17–3.03 Å
Y: neighbours 6 to 7 O at 2.08–2.78 Å
Ge: neighbours 6 O at 1.81–1.94 Å
P: neighbours 4 O at 1.49–1.57 Å
O: neighbours 1 P at 1.49–1.57 Å, 0 to 1 Y at 2.08–2.78 Å, 0 to 2 Na at 2.17–3.03 Å, 0 to 1 Ge at 1.81–1.94 Å
Volume 437.4 Å³ per formula unit, formation energy -92.52 eV per formula unit

---

### FeRh2Sn
Space group I4/mmm (No. 139), 8 atoms in the conventional cell
Cell: a = 4.120 Å, c = 6.929 Å
Fe ×2 at 0.5000 0.5000 0.5000; neighbours 8 Rh at 2.69 Å, 6 Sn at 2.91–3.46 Å
Sn ×2 at 0.5000 0.5000 0.0000; neighbours 8 Rh at 2.69 Å, 6 Fe at 2.91–3.46 Å
Rh ×4 at 0.0000 0.5000 0.7500; neighbours 4 Fe at 2.69 Å, 4 Sn at 2.69 Å, 6 Rh at 2.91–3.46 Å
Volume 58.8 Å³ per formula unit, formation energy -1.51 eV per formula unit

---

### Sr3LaMnCrO8
Space group Amm2 (No. 38), 28 atoms in the conventional cell
Cell: a = 5.383 Å, b = 5.395 Å, c = 12.428 Å
Sr ×2 at 0.5000 0.0000 0.1441; neighbours 9 O at 2.43–2.71 Å
Sr ×2 at 0.0000 0.5000 0.1414; neighbours 9 O at 2.47–2.71 Å
Sr ×2 at 0.0000 0.0000 0.3563; neighbours 9 O at 2.49–2.70 Å
La ×2 at 0.5000 0.5000 0.3590; neighbours 9 O at 2.38–2.71 Å
Mn ×2 at 0.0000 0.0000 0.0025; neighbours 6 O at 1.87–2.01 Å
Cr ×2 at 0.5000 0.5000 0.0025; neighbours 6 O at 1.94–2.05 Å
O ×2 at 0.0000 0.5000 0.3404; neighbours 1 Mn at 2.01 Å, 3 Sr at 2.47–2.70 Å, 2 La at 2.70 Å
O ×2 at 0.5000 0.0000 0.3400; neighbours 1 Cr at 2.02 Å, 3 Sr at 2.43–2.70 Å, 2 La at 2.71 Å
O ×2 at 0.5000 0.5000 0.1675; neighbours 1 Cr at 2.05 Å, 1 La at 2.38 Å, 4 Sr at 2.71 Å
O ×2 at 0.0000 0.0000 0.1559; neighbours 1 Mn at 1.91 Å, 5 Sr at 2.49–2.70 Å
O ×8 at 0.7520 0.7422 0.4976; neighbours 1 Mn at 1.87 Å, 1 Cr at 1.94 Å, 1 La at 2.55 Å, 3 Sr at 2.61–2.63 Å
Volume 180.5 Å³ per formula unit, formation energy -41.62 eV per formula unit

---

### MgTi2O4
Space group C2/m (No. 12), 28 atoms in the conventional cell
Cell: a = 14.887 Å, b = 2.939 Å, c = 9.285 Å, β = 127.98 °
Mg ×4 at 0.6872 0.0000 0.6757; neighbours 5 O at 2.02–2.04 Å
Ti ×4 at 0.3721 0.0000 0.6849; neighbours 6 O at 1.88–2.32 Å
Ti ×4 at 0.3597 0.5000 0.0360; neighbours 6 O at 1.96–2.25 Å
O ×4 at 0.1404 0.0000 0.1765; neighbours 3 Ti at 1.97–2.04 Å, 1 Mg at 2.03 Å
O ×4 at 0.5299 0.0000 0.8058; neighbours 3 Ti at 1.88–2.01 Å
O ×4 at 0.3250 0.5000 0.4852; neighbours 2 Mg at 2.02 Å, 3 Ti at 2.12–2.32 Å
O ×4 at 0.7184 0.5000 0.8542; neighbours 3 Ti at 1.96–2.25 Å, 2 Mg at 2.04 Å
Volume 80.0 Å³ per formula unit, formation energy -20.87 eV per formula unit

---

### C2H13Cl3O8
Space group P-1 (No. 2), 52 atoms in the conventional cell
Cell: a = 8.606 Å, b = 8.699 Å, c = 8.821 Å, α = 87.69 °, β = 61.18 °, γ = 73.24 °
H ×2 at 0.0094 0.5442 0.8151; neighbours 1 O at 1.04 Å
H ×2 at 0.8707 0.4680 0.7081; neighbours 1 O at 0.97 Å
H ×2 at 0.0088 0.3200 0.7356; neighbours 1 O at 0.98 Å
H ×2 at 0.1636 0.6131 0.8362; neighbours 1 O at 1.00 Å
H ×2 at 0.9683 0.7421 0.8609; neighbours 1 O at 1.01 Å
H ×2 at 0.7759 0.9710 0.9559; neighbours 1 O at 0.98 Å
H ×2 at 0.8061 0.9088 0.7727; neighbours 1 O at 0.98 Å
H ×2 at 0.7819 0.8865 0.5202; neighbours 1 O at 0.98 Å
H ×2 at 0.7165 0.7580 0.6454; neighbours 1 O at 0.98 Å
H ×2 at 0.4675 0.9446 0.7616; neighbours 1 O at 0.98 Å
H ×2 at 0.3459 0.8309 0.8180; neighbours 1 O at 0.98 Å
H ×2 at 0.1925 0.0559 0.7492; neighbours 1 O at 0.98 Å
H ×2 at 0.0168 0.0446 0.7489; neighbours 1 O at 0.97 Å
C ×2 at 0.5535 0.3484 0.7080; neighbours 1 C at 1.57 Å, 3 Cl at 1.76 Å
C ×2 at 0.5256 0.5341 0.7307; neighbours 2 O at 1.24 Å, 1 C at 1.57 Å
Cl ×2 at 0.7853 0.2417 0.5533; neighbours 1 C at 1.76 Å
Cl ×2 at 0.5018 0.2825 0.9154; neighbours 1 C at 1.78 Å
Cl ×2 at 0.4013 0.3112 0.6441; neighbours 1 C at 1.76 Å
O ×2 at 0.3632 0.6264 0.7858; neighbours 1 C at 1.25 Å
O ×2 at 0.6658 0.5717 0.6981; neighbours 1 C at 1.24 Å
O ×2 at 0.9821 0.4346 0.7201; neighbours 2 H at 0.97 Å
O ×2 at 0.0283 0.6297 0.8792; neighbours 3 H at 1.00–1.04 Å
O ×2 at 0.8697 0.9144 0.8388; neighbours 2 H at 0.98 Å
O ×2 at 0.7198 0.8694 0.6431; neighbours 2 H at 0.98 Å
O ×2 at 0.3384 0.9447 0.8312; neighbours 2 H at 0.98 Å
O ×2 at 0.1032 0.1079 0.7102; neighbours 2 H at 0.97 Å
Volume 275.1 Å³ per formula unit, formation energy -25.62 eV per formula unit

---

### Cu3V2O8
Space group P2_1/c (No. 14), 26 atoms in the conventional cell
Cell: a = 6.228 Å, b = 7.961 Å, c = 6.363 Å, β = 111.36 °
V ×4 at 0.7516 0.3820 0.6421; neighbours 4 O at 1.67–1.79 Å
Cu ×4 at 0.2363 0.2447 0.1082; neighbours 5 O at 1.92–2.28 Å
Cu ×2 at 0.5000 0.0000 0.5000; neighbours 4 O at 1.91–1.96 Å
O ×4 at 0.7309 0.9914 0.3569; neighbours 1 V at 1.74 Å, 2 Cu at 1.96–1.98 Å
O ×4 at 0.2510 0.4976 0.5738; neighbours 1 V at 1.67 Å, 1 Cu at 1.95 Å
O ×4 at 0.9965 0.7269 0.2623; neighbours 1 V at 1.70 Å, 2 Cu at 1.92–2.28 Å
O ×4 at 0.5154 0.2385 0.5361; neighbours 1 V at 1.79 Å, 2 Cu at 1.91–1.96 Å
Volume 146.9 Å³ per formula unit, formation energy -21.56 eV per formula unit

---

### YbZn2As2
Space group P-3m1 (No. 164), 5 atoms in the conventional cell
Cell: a = 4.156 Å, c = 6.897 Å
Yb ×1 at 0.0000 0.0000 0.0000; neighbours 6 As at 2.98 Å, 6 Zn at 3.49 Å, 6 Yb at 4.16 Å
Zn ×2 at 0.3333 0.6667 0.6323; neighbours 4 As at 2.52–2.59 Å, 3 Zn at 3.01 Å, 3 Yb at 3.49 Å
As ×2 at 0.3333 0.6667 0.2561; neighbours 4 Zn at 2.52–2.59 Å, 3 Yb at 2.98 Å
Volume 103.2 Å³ per formula unit, formation energy -3.96 eV per formula unit